# Crystal structures (calculated, machine-learned potential, ±0.03 eV/atom)

### Cr2FeO4
Space group Pnma (No. 62), 28 atoms in the conventional cell
Cell: a = 9.094 Å, b = 2.949 Å, c = 10.582 Å
Cr ×4 at 0.0497 0.7500 0.1173; neighbours 6 O at 1.97–2.00 Å
Cr ×4 at 0.0923 0.7500 0.5963; neighbours 6 O at 1.98–2.05 Å
Fe ×4 at 0.7542 0.7500 0.6703; neighbours 3 O at 1.91–1.92 Å
O ×4 at 0.8076 0.7500 0.8460; neighbours 1 Fe at 1.92 Å, 3 Cr at 2.00–2.05 Å
O ×4 at 0.8881 0.7500 0.5297; neighbours 1 Fe at 1.92 Å, 3 Cr at 1.99 Å
O ×4 at 0.9473 0.7500 0.2836; neighbours 3 Cr at 1.98 Å
O ×4 at 0.5825 0.7500 0.5670; neighbours 1 Fe at 1.91 Å, 3 Cr at 1.97 Å
Volume 71.0 Å³ per formula unit, formation energy -2.064 eV/atom

### Cr2FeO4
Space group Cmcm (No. 63), 28 atoms in the conventional cell
Cell: a = 2.861 Å, b = 9.468 Å, c = 9.708 Å
Cr ×8 at 0.5000 0.3678 0.4285; neighbours 6 O at 1.95–2.02 Å
Fe ×4 at 0.5000 0.1168 0.2500; neighbours 6 O at 2.05–2.23 Å
O ×4 at 0.5000 0.0000 0.5000; neighbours 4 Cr at 2.02 Å
O ×4 at 0.5000 0.4613 0.2500; neighbours 2 Cr at 1.95 Å, 2 Fe at 2.05 Å
O ×8 at 0.5000 0.2700 0.8881; neighbours 3 Cr at 1.98–2.01 Å, 2 Fe at 2.23 Å
Volume 65.8 Å³ per formula unit, formation energy -2.031 eV/atom

### Cr12Fe7O48
Space group P1 (No. 1), 67 atoms in the conventional cell
Cell: a = 4.937 Å, b = 10.060 Å, c = 17.151 Å, α = 90.00 °, β = 89.08 °, γ = 89.95 °
Cr: neighbours 4 O at 1.57–1.83 Å
Fe: neighbours 6 O at 1.75–2.18 Å
O: neighbours 1 Cr at 1.57–1.83 Å, 0 to 2 Fe at 1.75–2.18 Å
Volume 851.7 Å³ per formula unit, formation energy -1.479 eV/atom

### CrFeP2O8
Space group R3 (No. 146), 108 atoms in the conventional cell
Cell: a = 8.484 Å, c = 19.872 Å
Cr ×3 at 0.3333 0.6667 0.6675; neighbours 6 O at 2.02–2.04 Å
Cr ×3 at 0.3333 0.6667 0.5252; neighbours 6 O at 1.91–2.00 Å
Cr ×3 at 0.3333 0.6667 0.1664; neighbours 6 O at 2.02 Å
Fe ×3 at 0.3333 0.6667 0.0207; neighbours 6 O at 1.90–2.08 Å
Fe ×3 at 0.3333 0.6667 0.8124; neighbours 6 O at 1.89–2.08 Å
Fe ×3 at 0.3333 0.6667 0.3129; neighbours 6 O at 1.89–2.09 Å
P ×9 at 0.6660 0.6302 0.0837; neighbours 4 O at 1.50–1.56 Å
P ×9 at 0.2995 0.2996 0.2495; neighbours 4 O at 1.50–1.56 Å
O ×9 at 0.5408 0.6810 0.3538; neighbours 1 P at 1.51 Å, 1 Fe at 1.89 Å
O ×9 at 0.8338 0.8235 0.0714; neighbours 1 P at 1.56 Å, 1 Cr at 2.02 Å, 1 Fe at 2.08 Å
O ×9 at 0.6771 0.5354 0.1456; neighbours 1 P at 1.50 Å, 1 Cr at 1.91 Å
O ×9 at 0.5004 0.6589 0.0957; neighbours 1 P at 1.56 Å, 1 Cr at 2.02 Å, 1 Fe at 2.08 Å
O ×9 at 0.2071 0.1929 0.1873; neighbours 1 P at 1.50 Å, 1 Fe at 1.89 Å
O ×9 at 0.4939 0.3271 0.2616; neighbours 1 P at 1.56 Å, 2 Cr at 2.00–2.04 Å
O ×9 at 0.3251 0.4918 0.2375; neighbours 1 P at 1.55 Å, 1 Cr at 2.02 Å, 1 Fe at 2.09 Å
O ×9 at 0.3430 0.4708 0.9789; neighbours 1 P at 1.50 Å, 1 Fe at 1.90 Å
Volume 137.6 Å³ per formula unit, formation energy -2.304 eV/atom
Same arrangement of atoms: NiTiP2O8, NiMnP2O8, MnVP2O8, CoFeP2O8

### CrFe2P3O12
Space group R-3c (No. 167), 108 atoms in the conventional cell
Cell: a = 8.500 Å, c = 19.873 Å
Cr ×6 at 0.3333 0.6667 0.6667; neighbours 6 O at 2.02 Å
Fe ×12 at 0.6667 0.3333 0.4795; neighbours 6 O at 1.89–2.08 Å
P ×18 at 0.0000 0.2997 0.7500; neighbours 4 O at 1.50–1.56 Å
O ×36 at 0.6798 0.1400 0.6457; neighbours 1 P at 1.50 Å, 1 Fe at 1.89 Å
O ×36 at 0.1665 0.4921 0.7377; neighbours 1 P at 1.56 Å, 1 Cr at 2.02 Å, 1 Fe at 2.08 Å
Volume 207.3 Å³ per formula unit, formation energy -2.262 eV/atom
Same arrangement of atoms: NiFe2P3O12, CoFe2P3O12

### Cr3FeP6O24
Space group P1 (No. 1), 34 atoms in the conventional cell
Cell: a = 8.149 Å, b = 8.200 Å, c = 8.477 Å, α = 61.12 °, β = 89.53 °, γ = 60.53 °
Cr ×1 at 0.8628 0.2859 0.5714; neighbours 6 O at 1.85–1.94 Å
Cr ×1 at 0.6266 0.7314 0.9121; neighbours 6 O at 1.76–1.91 Å
Cr ×1 at 0.3666 0.2725 0.0879; neighbours 6 O at 1.72–1.94 Å
Fe ×1 at 0.1390 0.7192 0.4195; neighbours 6 O at 1.95–2.01 Å
P ×1 at 0.9736 0.7752 0.7516; neighbours 4 O at 1.50–1.60 Å
P ×1 at 0.5304 0.5014 0.7478; neighbours 4 O at 1.49–1.57 Å
P ×1 at 0.2502 0.2221 0.7447; neighbours 4 O at 1.49–1.58 Å
P ×1 at 0.7444 0.7805 0.2535; neighbours 4 O at 1.49–1.56 Å
P ×1 at 0.4768 0.4902 0.2542; neighbours 4 O at 1.50–1.57 Å
P ×1 at 0.0205 0.2320 0.2497; neighbours 4 O at 1.49–1.61 Å
O ×1 at 0.8738 0.4503 0.0681; neighbours 1 P at 1.51 Å, 1 Cr at 1.91 Å
O ×1 at 0.6587 0.8080 0.0724; neighbours 1 P at 1.56 Å, 1 Cr at 1.82 Å
O ×1 at 0.9724 0.9787 0.7089; neighbours 1 P at 1.52 Å, 1 Cr at 1.86 Å
O ×1 at 0.5079 0.6074 0.0564; neighbours 1 P at 1.57 Å, 1 Cr at 1.79 Å
O ×1 at 0.7636 0.8298 0.7838; neighbours 1 P at 1.60 Å, 1 Cr at 1.76 Å
O ×1 at 0.9715 0.7449 0.5912; neighbours 1 P at 1.50 Å, 1 Fe at 2.00 Å
O ×1 at 0.6857 0.3220 0.7239; neighbours 1 P at 1.50 Å, 1 Cr at 1.94 Å
O ×1 at 0.6144 0.6270 0.7710; neighbours 1 P at 1.57 Å, 1 Cr at 1.80 Å
O ×1 at 0.3969 0.9896 0.7675; neighbours 1 P at 1.58 Å, 1 Cr at 1.77 Å
O ×1 at 0.7379 0.5968 0.4250; neighbours 1 P at 1.53 Å, 1 Cr at 1.87 Å
O ×1 at 0.9441 0.7423 0.2591; neighbours 1 P at 1.49 Å, 1 Fe at 1.97 Å
O ×1 at 0.6793 0.3246 0.4015; neighbours 1 P at 1.52 Å, 1 Cr at 1.88 Å
O ×1 at 0.3366 0.6811 0.5964; neighbours 1 P at 1.49 Å, 1 Fe at 2.01 Å
O ×1 at 0.0465 0.2564 0.7275; neighbours 1 P at 1.54 Å, 1 Cr at 1.85 Å
O ×1 at 0.2652 0.3904 0.5760; neighbours 1 P at 1.49 Å, 1 Fe at 1.98 Å
O ×1 at 0.5981 0.9984 0.2416; neighbours 1 P at 1.54 Å, 1 Cr at 1.83 Å
O ×1 at 0.4058 0.3532 0.2468; neighbours 1 P at 1.52 Å, 1 Cr at 1.85 Å
O ×1 at 0.3289 0.6745 0.2755; neighbours 1 P at 1.50 Å, 1 Fe at 1.97 Å
O ×1 at 0.0341 0.2502 0.4179; neighbours 1 P at 1.51 Å, 1 Cr at 1.91 Å
O ×1 at 0.2293 0.1848 0.2149; neighbours 1 P at 1.61 Å, 1 Cr at 1.72 Å
O ×1 at 0.4980 0.3747 0.9410; neighbours 1 P at 1.57 Å, 1 Cr at 1.80 Å
O ×1 at 0.0115 0.0435 0.2762; neighbours 1 P at 1.49 Å, 1 Fe at 1.95 Å
O ×1 at 0.3191 0.1884 0.9290; neighbours 1 P at 1.51 Å, 1 Cr at 1.90 Å
O ×1 at 0.1299 0.5728 0.9361; neighbours 1 P at 1.51 Å, 1 Cr at 1.94 Å
Volume 411.8 Å³ per formula unit, formation energy -2.049 eV/atom

CrFe5P6O24
Space group R3 (No. 146), 108 atoms in the conventional cell
Cell: a = 8.504 Å, c = 19.985 Å
Cr ×3 at 0.0000 0.0000 0.8585; neighbours 6 O at 1.91–2.00 Å
Fe ×3 at 0.0000 0.0000 0.0016; neighbours 6 O at 2.03–2.07 Å
Fe ×3 at 0.0000 0.0000 0.3539; neighbours 6 O at 1.90–2.09 Å
Fe ×3 at 0.0000 0.0000 0.4996; neighbours 6 O at 2.04 Å
Fe ×3 at 0.0000 0.0000 0.1460; neighbours 6 O at 1.89–2.09 Å
Fe ×3 at 0.0000 0.0000 0.6461; neighbours 6 O at 1.89–2.09 Å
P ×9 at 0.3325 0.9619 0.4171; neighbours 4 O at 1.50–1.56 Å
P ×9 at 0.9651 0.6317 0.5829; neighbours 4 O at 1.50–1.56 Å
O ×9 at 0.2062 0.0141 0.6874; neighbours 1 P at 1.51 Å, 1 Fe at 1.89 Å
O ×9 at 0.5003 0.1546 0.4052; neighbours 1 P at 1.56 Å, 2 Fe at 2.03–2.09 Å
O ×9 at 0.3434 0.8673 0.4787; neighbours 1 P at 1.50 Å, 1 Cr at 1.91 Å
O ×9 at 0.1672 0.9903 0.4284; neighbours 1 P at 1.56 Å, 2 Fe at 2.04–2.09 Å
O ×9 at 0.8724 0.5254 0.5209; neighbours 1 P at 1.50 Å, 1 Fe at 1.89 Å
O ×9 at 0.1589 0.6590 0.5942; neighbours 1 P at 1.56 Å, 1 Cr at 2.00 Å, 1 Fe at 2.07 Å
O ×9 at 0.9898 0.8231 0.5714; neighbours 1 P at 1.55 Å, 2 Fe at 2.05–2.09 Å
O ×9 at 0.0087 0.8046 0.3120; neighbours 1 P at 1.51 Å, 1 Fe at 1.90 Å
Volume 417.3 Å³ per formula unit, formation energy -2.222 eV/atom
Same arrangement of atoms: Fe5SbP6O24, Ni5VP6O24, CoFe5P6O24, CuFe5P6O24

Cr2Fe3SbP6O24
Space group P1 (No. 1), 36 atoms in the conventional cell
Cell: a = 8.427 Å, b = 8.436 Å, c = 8.540 Å, α = 91.39 °, β = 118.58 °, γ = 119.37 °
Cr ×1 at 0.9925 0.0056 0.9958; neighbours 6 O at 2.07–2.40 Å
Cr ×1 at 0.0008 0.5007 0.5003; neighbours 6 O at 2.09–2.33 Å
Fe ×1 at 0.7081 0.1439 0.8527; neighbours 6 O at 1.91–2.12 Å
Fe ×1 at 0.2910 0.3559 0.6471; neighbours 6 O at 1.93–2.13 Å
Fe ×1 at 0.7116 0.6432 0.3558; neighbours 6 O at 1.91–2.11 Å
Sb ×1 at 0.2880 0.8566 0.1439; neighbours 6 O at 1.91–2.01 Å
P ×1 at 0.5103 0.7484 0.9590; neighbours 4 O at 1.49–1.57 Å
P ×1 at 0.4921 0.2503 0.0387; neighbours 4 O at 1.50–1.61 Å
P ×1 at 0.7952 0.5407 0.7501; neighbours 4 O at 1.50–1.61 Å
P ×1 at 0.2106 0.9495 0.4655; neighbours 4 O at 1.50–1.58 Å
P ×1 at 0.7961 0.0513 0.5393; neighbours 4 O at 1.50–1.56 Å
P ×1 at 0.2087 0.4534 0.2540; neighbours 4 O at 1.50–1.56 Å
O ×1 at 0.1870 0.1106 0.4971; neighbours 1 P at 1.50 Å, 1 Fe at 1.93 Å
O ×1 at 0.3601 0.2992 0.8816; neighbours 1 P at 1.50 Å, 1 Fe at 1.95 Å
O ×1 at 0.8153 0.0613 0.7259; neighbours 1 P at 1.52 Å, 1 Fe at 2.00 Å, 1 Cr at 2.28 Å
O ×1 at 0.5824 0.5111 0.6960; neighbours 1 P at 1.50 Å, 1 Fe at 1.94 Å
O ×1 at 0.5741 0.0143 0.3769; neighbours 1 P at 1.56 Å, 1 Sb at 1.92 Å
O ×1 at 0.9690 0.2495 0.5548; neighbours 1 P at 1.53 Å, 1 Fe at 2.08 Å, 1 Cr at 2.09 Å
O ×1 at 0.0334 0.2619 0.0872; neighbours 1 P at 1.53 Å, 1 Cr at 2.08 Å, 1 Fe at 2.12 Å
O ×1 at 0.1682 0.4456 0.4110; neighbours 1 P at 1.53 Å, 1 Cr at 2.11 Å, 1 Fe at 2.13 Å
O ×1 at 0.6012 0.1760 0.9952; neighbours 1 P at 1.50 Å, 1 Fe at 1.91 Å
O ×1 at 0.3317 0.5901 0.7671; neighbours 1 P at 1.52 Å, 1 Fe at 1.99 Å, 1 Cr at 2.30 Å
O ×1 at 0.3096 0.0825 0.0629; neighbours 1 P at 1.61 Å, 1 Sb at 2.00 Å, 1 Cr at 2.17 Å
O ×1 at 0.8265 0.3913 0.8224; neighbours 1 P at 1.50 Å, 1 Fe at 1.91 Å
O ×1 at 0.1841 0.6144 0.1854; neighbours 1 P at 1.56 Å, 1 Sb at 1.91 Å
O ×1 at 0.6902 0.9155 0.9464; neighbours 1 P at 1.54 Å, 1 Fe at 2.07 Å, 1 Cr at 2.07 Å
O ×1 at 0.6646 0.4078 0.2317; neighbours 1 P at 1.52 Å, 1 Fe at 1.99 Å, 1 Cr at 2.33 Å
O ×1 at 0.3822 0.8150 0.9933; neighbours 1 P at 1.57 Å, 1 Sb at 1.91 Å
O ×1 at 0.8357 0.5601 0.5926; neighbours 1 P at 1.53 Å, 1 Fe at 2.11 Å, 1 Cr at 2.13 Å
O ×1 at 0.9797 0.7451 0.9194; neighbours 1 P at 1.61 Å, 1 Sb at 2.01 Å, 1 Cr at 2.21 Å
O ×1 at 0.0291 0.7507 0.4410; neighbours 1 P at 1.54 Å, 1 Fe at 2.06 Å, 1 Cr at 2.11 Å
O ×1 at 0.4280 0.9876 0.6136; neighbours 1 P at 1.50 Å, 1 Fe at 1.92 Å
O ×1 at 0.4315 0.5000 0.3226; neighbours 1 P at 1.50 Å, 1 Fe at 1.91 Å
O ×1 at 0.1774 0.9305 0.2655; neighbours 1 P at 1.58 Å, 1 Sb at 1.95 Å, 1 Cr at 2.40 Å
O ×1 at 0.6186 0.6879 0.1173; neighbours 1 P at 1.49 Å, 1 Fe at 1.92 Å
O ×1 at 0.8154 0.8925 0.4910; neighbours 1 P at 1.50 Å, 1 Fe at 1.91 Å
Volume 437.2 Å³ per formula unit, formation energy -2.214 eV/atom

Cr2Fe3P6TeO24
Space group P1 (No. 1), 36 atoms in the conventional cell
Cell: a = 8.229 Å, b = 8.267 Å, c = 8.319 Å, α = 62.55 °, β = 62.75 °, γ = 63.01 °
Cr ×1 at 0.9981 0.9979 0.0001; neighbours 6 O at 2.03–2.22 Å
Cr ×1 at 0.4994 0.4997 0.4991; neighbours 6 O at 2.02–2.08 Å
Fe ×1 at 0.1400 0.1427 0.1430; neighbours 6 O at 1.93–2.08 Å
Fe ×1 at 0.3511 0.3499 0.3479; neighbours 6 O at 1.92–2.08 Å
Fe ×1 at 0.6495 0.6514 0.6537; neighbours 6 O at 1.91–2.15 Å
Te ×1 at 0.8473 0.8461 0.8419; neighbours 6 O at 2.05–2.16 Å
P ×1 at 0.4418 0.7503 0.0695; neighbours 4 O at 1.51–1.55 Å
P ×1 at 0.7480 0.0716 0.4480; neighbours 4 O at 1.51–1.55 Å
P ×1 at 0.9433 0.5435 0.2499; neighbours 4 O at 1.50–1.60 Å
P ×1 at 0.2524 0.9407 0.5385; neighbours 4 O at 1.50–1.59 Å
P ×1 at 0.5443 0.2506 0.9427; neighbours 4 O at 1.50–1.61 Å
P ×1 at 0.0689 0.4421 0.7498; neighbours 4 O at 1.51–1.55 Å
O ×1 at 0.5121 0.3105 0.1030; neighbours 1 P at 1.50 Å, 1 Fe at 1.94 Å
O ×1 at 0.1049 0.5097 0.3113; neighbours 1 P at 1.50 Å, 1 Fe at 1.93 Å
O ×1 at 0.2443 0.9003 0.0632; neighbours 1 P at 1.54 Å, 1 Cr at 2.03 Å, 1 Fe at 2.08 Å
O ×1 at 0.3142 0.1031 0.5024; neighbours 1 P at 1.50 Å, 1 Fe at 1.92 Å
O ×1 at 0.5774 0.8299 0.0663; neighbours 1 P at 1.52 Å, 1 Te at 2.16 Å
O ×1 at 0.4173 0.5926 0.2673; neighbours 1 P at 1.55 Å, 1 Cr at 2.03 Å, 1 Fe at 2.05 Å
O ×1 at 0.8988 0.0625 0.2545; neighbours 1 P at 1.53 Å, 1 Fe at 2.04 Å, 1 Cr at 2.12 Å
O ×1 at 0.5913 0.2689 0.4189; neighbours 1 P at 1.55 Å, 1 Cr at 2.02 Å, 1 Fe at 2.05 Å
O ×1 at 0.9751 0.3840 0.1886; neighbours 1 P at 1.50 Å, 1 Fe at 1.93 Å
O ×1 at 0.2668 0.4150 0.5931; neighbours 1 P at 1.55 Å, 1 Cr at 2.03 Å, 1 Fe at 2.08 Å
O ×1 at 0.9326 0.7450 0.0822; neighbours 1 P at 1.60 Å, 1 Te at 2.10 Å, 1 Cr at 2.12 Å
O ×1 at 0.1895 0.9708 0.3811; neighbours 1 P at 1.50 Å, 1 Fe at 1.93 Å
O ×1 at 0.8246 0.0742 0.5820; neighbours 1 P at 1.52 Å, 1 Te at 2.13 Å
O ×1 at 0.0588 0.2464 0.9030; neighbours 1 P at 1.54 Å, 1 Cr at 2.04 Å, 1 Fe at 2.07 Å
O ×1 at 0.7444 0.5715 0.4056; neighbours 1 P at 1.55 Å, 1 Cr at 2.06 Å, 1 Fe at 2.15 Å
O ×1 at 0.0698 0.5767 0.8261; neighbours 1 P at 1.52 Å, 1 Te at 2.16 Å
O ×1 at 0.4098 0.7432 0.5669; neighbours 1 P at 1.55 Å, 1 Cr at 2.06 Å, 1 Fe at 2.10 Å
O ×1 at 0.0878 0.9261 0.7393; neighbours 1 P at 1.59 Å, 1 Te at 2.05 Å, 1 Cr at 2.22 Å
O ×1 at 0.5704 0.4079 0.7444; neighbours 1 P at 1.55 Å, 1 Cr at 2.08 Å, 1 Fe at 2.09 Å
O ×1 at 0.3830 0.1885 0.9759; neighbours 1 P at 1.50 Å, 1 Fe at 1.93 Å
O ×1 at 0.6701 0.9052 0.5342; neighbours 1 P at 1.51 Å, 1 Fe at 1.91 Å
O ×1 at 0.7479 0.0854 0.9276; neighbours 1 P at 1.61 Å, 1 Te at 2.09 Å, 1 Cr at 2.12 Å
O ×1 at 0.9033 0.5233 0.6731; neighbours 1 P at 1.51 Å, 1 Fe at 1.91 Å
O ×1 at 0.5217 0.6729 0.9062; neighbours 1 P at 1.51 Å, 1 Fe at 1.92 Å
Volume 424.8 Å³ per formula unit, formation energy -2.157 eV/atom